Crystal structures (calculated, ±0.05 eV per atom)

### KBa4Fe10As10
Space group I4/m (No. 87), 50 atoms in the conventional cell
Cell: a = 8.745 Å, c = 13.114 Å
K ×2 at 0.5000 0.5000 0.5000; neighbours 8 As at 3.37 Å, 8 Fe at 3.82 Å, 4 Ba at 3.85 Å
Ba ×8 at 0.8929 0.3022 0.5000; neighbours 8 As at 3.32–3.40 Å, 8 Fe at 3.79–3.85 Å, 1 K at 3.85 Å, 3 Ba at 3.93–3.97 Å
Fe ×16 at 0.1997 0.9000 0.2499; neighbours 4 As at 2.39 Å, 4 Fe at 2.76 Å, 3 Ba at 3.79–3.85 Å, 1 K at 3.82 Å
Fe ×4 at 0.0000 0.5000 0.2500; neighbours 4 As at 2.38 Å, 4 Fe at 2.77 Å, 4 Ba at 3.82 Å
As ×16 at 0.0997 0.6988 0.1455; neighbours 4 Fe at 2.38–2.39 Å, 3 Ba at 3.32–3.40 Å, 1 K at 3.37 Å
As ×4 at 0.5000 0.5000 0.1445; neighbours 4 Fe at 2.39 Å, 4 Ba at 3.38 Å
Volume 501.4 Å³ per formula unit, formation energy -14.28 eV per formula unit

### NaBa2Fe6As6
Space group C2/m (No. 12), 30 atoms in the conventional cell
Cell: a = 16.427 Å, b = 5.473 Å, c = 7.098 Å, β = 112.70 °
Ba ×4 at 0.8382 0.5000 0.5001; neighbours 8 As at 3.25–3.40 Å, 8 Fe at 3.77–3.83 Å, 2 Na at 3.81 Å, 3 Ba at 3.99–5.32 Å
Na ×2 at 0.0000 0.0000 0.5000; neighbours 8 As at 3.30–3.32 Å, 8 Fe at 3.80 Å, 4 Ba at 3.81 Å
Fe ×4 at 0.5000 0.2497 0.0000; neighbours 4 As at 2.38 Å, 4 Fe at 2.73 Å, 2 Ba at 3.77 Å, 2 Na at 3.80 Å
Fe ×8 at 0.6669 0.7502 0.0017; neighbours 4 As at 2.38 Å, 4 Fe at 2.73 Å, 3 Ba at 3.79–3.83 Å, 1 Na at 3.81 Å
As ×4 at 0.6182 0.5000 0.2139; neighbours 4 Fe at 2.38 Å, 1 Na at 3.31 Å, 3 Ba at 3.32–3.39 Å
As ×4 at 0.7867 0.0000 0.2133; neighbours 4 Fe at 2.38 Å, 1 Na at 3.30 Å, 3 Ba at 3.32–3.40 Å
As ×4 at 0.9517 0.5000 0.2123; neighbours 4 Fe at 2.39 Å, 2 Ba at 3.25 Å, 2 Na at 3.32 Å
Volume 294.4 Å³ per formula unit, formation energy -7.63 eV per formula unit


Crystal structures (±5 kJ/mol per atom)

### Ba2Fe2Ti2As4O
Space group I4/mmm (No. 139), 22 atoms in the conventional cell
Cell: a = 4.011 Å, c = 27.207 Å
Ba ×4 at 0.0000 0.0000 0.8677
Ti ×4 at 0.0000 0.5000 0.0000
Fe ×4 at 0.0000 0.5000 0.7500
As ×4 at 0.0000 0.0000 0.7026
As ×4 at 0.5000 0.5000 0.9344
O ×2 at 0.5000 0.5000 0.5000
Volume 218.9 Å³ per formula unit, formation energy -1323 kJ/mol

### Ba2Fe4AsP3
Space group Amm2 (No. 38), 20 atoms in the conventional cell
Cell: a = 5.451 Å, b = 5.450 Å, c = 12.357 Å
Ba ×2 at 0.5000 0.5000 0.0037
Ba ×2 at 0.0000 0.0000 0.0025
Fe ×8 at 0.7536 0.2466 0.2488
As ×2 at 0.5000 0.5000 0.3525
P ×2 at 0.0000 0.0000 0.3438
P ×2 at 0.0000 0.5000 0.1577
P ×2 at 0.5000 0.0000 0.1587
Volume 183.5 Å³ per formula unit, formation energy -748 kJ/mol

### Ba7Ga4As9
Space group Pmmn (No. 59), 40 atoms in the conventional cell, origin choice 2
Cell: a = 10.159 Å, b = 16.939 Å, c = 6.744 Å
Ba ×4 at 0.2500 0.5356 0.9532
Ba ×8 at 0.0260 0.6251 0.4466
Ba ×2 at 0.2500 0.2500 0.9076
Ga ×4 at 0.2500 0.1248 0.2641
Ga ×4 at 0.5723 0.2500 0.0684
As ×8 at 0.0414 0.1202 0.0550
As ×4 at 0.2500 0.0109 0.4812
As ×2 at 0.2500 0.7500 0.2000
As ×2 at 0.2500 0.7500 0.6641
As ×2 at 0.2500 0.2500 0.4528
Volume 580.3 Å³ per formula unit, formation energy -2090 kJ/mol